Crystal structure (computed, ±0.03 eV per atom)

### RbCoCuS2
Space group I-4m2 (No. 119), 10 atoms in the conventional cell
Cell: a = 3.915 Å, c = 13.367 Å
Rb ×2 at 0.0000 0.0000 0.0000; neighbours 8 S at 3.42 Å
Co ×2 at 0.5000 0.0000 0.7500; neighbours 4 S at 2.37 Å
Cu ×2 at 0.0000 0.5000 0.7500; neighbours 4 S at 2.37 Å
S ×4 at 0.0000 0.0000 0.6503; neighbours 2 Co at 2.37 Å, 2 Cu at 2.37 Å, 4 Rb at 3.42 Å
Volume 102.4 Å³ per formula unit, formation energy -3.81 eV per formula unit